## Relaxed crystal structures (calculated, from a machine-learned potential, ±0.7 kcal/mol per atom)

Na6Al2Ta6Si9S3O48
Space group P1 (No. 1), 222 atoms in the conventional cell
Cell: a = 8.730 Å, b = 15.095 Å, c = 22.111 Å, α = 89.50 °, β = 89.89 °, γ = 89.99 °
Na: neighbours 5 to 8 O at 2.24–3.03 Å
Ta: neighbours 6 O at 1.83–2.28 Å
Al: neighbours 5 to 6 O at 1.76–2.29 Å
Si: neighbours 4 O at 1.56–1.67 Å
S: neighbours 4 O at 1.43–1.51 Å
O: neighbours 0 to 1 Si at 1.56–1.67 Å, 0 to 1 Ta at 1.83–2.28 Å, 0 to 1 S at 1.43–1.51 Å, 0 to 3 Na at 2.24–3.03 Å, 0 to 1 Al at 1.76–2.29 Å
Volume 971.2 Å³ per formula unit, formation energy -4740 kcal/mol

Na6Al3TaSi4S2O24
Space group P1 (No. 1), 120 atoms in the conventional cell
Cell: a = 8.611 Å, b = 8.711 Å, c = 21.607 Å, α = 88.50 °, β = 88.94 °, γ = 60.78 °
Na: neighbours 5 to 9 O at 2.20–3.05 Å
Ta: neighbours 6 O at 1.86–2.19 Å
Al: neighbours 4 to 6 O at 1.73–2.18 Å
Si: neighbours 4 O at 1.57–1.69 Å
S: neighbours 4 O at 1.43–1.51 Å
O: neighbours 0 to 1 Si at 1.57–1.69 Å, 0 to 1 Al at 1.73–2.18 Å, 0 to 3 Na at 2.20–3.05 Å, 0 to 1 S at 1.43–1.51 Å, 0 to 1 Ta at 1.86–2.19 Å
Volume 471.4 Å³ per formula unit, formation energy -2478 kcal/mol

Na2AlTaSi2SO12
Space group Cc (No. 9), 76 atoms in the conventional cell
Cell: a = 15.061 Å, b = 8.703 Å, c = 8.931 Å, β = 126.12 °
Na ×4 at 0.3184 0.0551 0.2466; neighbours 9 O at 2.29–3.05 Å
Na ×4 at 0.7430 0.7566 0.5132; neighbours 6 O at 2.28–2.63 Å
Ta ×4 at 0.1085 0.2478 0.0693; neighbours 6 O at 1.89–2.08 Å
Al ×4 at 0.9009 0.7280 0.9301; neighbours 6 O at 1.77–2.27 Å
Si ×4 at 0.4959 0.9562 0.2369; neighbours 4 O at 1.59–1.66 Å
Si ×4 at 0.1459 0.8811 0.2495; neighbours 4 O at 1.58–1.67 Å
S ×4 at 0.3554 0.4036 0.2462; neighbours 4 O at 1.43–1.51 Å
O ×4 at 0.3464 0.3576 0.0839; neighbours 1 S at 1.43 Å, 1 Al at 2.27 Å
O ×4 at 0.4185 0.0523 0.0509; neighbours 1 Si at 1.59 Å, 1 Al at 1.80 Å, 2 Na at 2.39–2.90 Å
O ×4 at 0.5286 0.3218 0.0832; neighbours 1 Si at 1.58 Å, 1 Al at 1.77 Å
O ×4 at 0.6598 0.6400 0.9469; neighbours 1 Si at 1.66 Å, 1 Ta at 1.91 Å, 1 Na at 2.43 Å
O ×4 at 0.5618 0.9205 0.9114; neighbours 1 Si at 1.66 Å, 1 Ta at 1.89 Å, 1 Na at 3.05 Å
O ×4 at 0.4578 0.6562 0.9185; neighbours 1 S at 1.49 Å, 1 Ta at 2.00 Å, 1 Na at 3.05 Å
O ×4 at 0.7492 0.6926 0.7662; neighbours 1 Si at 1.61 Å, 1 Al at 1.88 Å, 2 Na at 2.28–2.45 Å
O ×4 at 0.4182 0.1503 0.7601; neighbours 1 Si at 1.60 Å, 1 Al at 1.82 Å, 2 Na at 2.29–2.41 Å
O ×4 at 0.8464 0.9335 0.7588; neighbours 1 S at 1.43 Å, 1 Al at 2.18 Å, 1 Na at 2.36 Å
O ×4 at 0.2697 0.3230 0.2545; neighbours 1 S at 1.51 Å, 1 Ta at 2.08 Å, 2 Na at 2.46–2.63 Å
O ×4 at 0.5868 0.8547 0.2379; neighbours 1 Si at 1.63 Å, 1 Ta at 1.95 Å, 1 Na at 2.34 Å
O ×4 at 0.1561 0.0708 0.2358; neighbours 1 Si at 1.67 Å, 1 Ta at 1.96 Å, 2 Na at 2.39–2.58 Å
Volume 236.4 Å³ per formula unit, formation energy -1173 kcal/mol